## Relaxed crystal structures (computed, machine-learned potential, ±0.07 eV per atom)

### HgBiO3
Space group R-3 (No. 148), 30 atoms in the conventional cell
Cell: a = 5.826 Å, c = 14.752 Å
Hg ×6 at 0.3333 0.6667 0.9162; neighbours 3 O at 2.18 Å
Bi ×3 at 0.6667 0.3333 0.8333; neighbours 6 O at 2.31 Å
Bi ×3 at 0.3333 0.6667 0.6667; neighbours 6 O at 2.10 Å
O ×18 at 0.0237 0.3862 0.7482; neighbours 2 Bi at 2.10–2.31 Å, 1 Hg at 2.18 Å
Volume 72.3 Å³ per formula unit, formation energy -3.82 eV per formula unit

### Pu2HgBi
Space group Fm-3m (No. 225), 16 atoms in the conventional cell
Cell: a = 7.573 Å
Pu ×8 at 0.7500 0.7500 0.2500; neighbours 4 Bi at 3.28 Å, 4 Hg at 3.28 Å, 6 Pu at 3.79 Å
Hg ×4 at 0.5000 0.0000 0.5000; neighbours 8 Pu at 3.28 Å
Bi ×4 at 0.5000 0.0000 0.0000; neighbours 8 Pu at 3.28 Å
Volume 108.6 Å³ per formula unit, formation energy -2.09 eV per formula unit
Same arrangement of atoms: LiSr2Cd, BeCo2Si, LiEr2Ir, MgY2Tl

### HgBi2S4
Space group C2/m (No. 12), 28 atoms in the conventional cell
Cell: a = 14.177 Å, b = 4.032 Å, c = 13.898 Å, β = 118.06 °
Hg ×2 at 0.5000 0.5000 0.5000; neighbours 6 S at 2.36–3.13 Å
Hg ×2 at 0.5000 0.5000 0.0000; neighbours 6 S at 2.35–3.16 Å
Bi ×4 at 0.3496 0.0000 0.6373; neighbours 7 S at 2.58–3.35 Å
Bi ×4 at 0.7744 0.0000 0.1323; neighbours 6 S at 2.62–3.08 Å
S ×4 at 0.4998 0.5000 0.3299; neighbours 1 Hg at 2.36 Å, 3 Bi at 2.81–3.08 Å
S ×4 at 0.1892 0.5000 0.5639; neighbours 3 Bi at 2.58–2.84 Å, 2 Hg at 3.13 Å
S ×4 at 0.6535 0.5000 0.1715; neighbours 1 Hg at 2.35 Å, 4 Bi at 2.86–3.35 Å
S ×4 at 0.3736 0.0000 0.0721; neighbours 3 Bi at 2.62–2.80 Å, 2 Hg at 3.16 Å
Volume 175.3 Å³ per formula unit, formation energy -2.00 eV per formula unit

### SrHg2Bi
Space group I-4m2 (No. 119), 8 atoms in the conventional cell
Cell: a = 4.788 Å, c = 9.894 Å
Sr ×2 at 0.0000 0.5000 0.2500; neighbours 8 Hg at 3.39–3.44 Å, 4 Bi at 3.44 Å, 4 Sr at 4.79 Å
Hg ×2 at 0.5000 0.5000 0.0000; neighbours 4 Bi at 3.39 Å, 4 Sr at 3.44 Å
Hg ×2 at 0.5000 0.0000 0.2500; neighbours 4 Sr at 3.39 Å, 4 Bi at 3.44 Å
Bi ×2 at 0.0000 0.0000 0.0000; neighbours 8 Hg at 3.39–3.44 Å, 4 Sr at 3.44 Å
Volume 113.4 Å³ per formula unit, formation energy -1.79 eV per formula unit